# Solid-state reactions, energies at 0 K (calculated)

CaS + CdSe = CaSe + CdS   5 ± 3 kcal/mol
3 CdBr2 + 2 LaI3 = 3 CdI2 + 2 LaBr3   -30 ± 3 kcal/mol
BaSe + CdTe = BaTe + CdSe   3 ± 3 kcal/mol